# Relaxed crystal structure (computed, from a machine-learned potential, ±0.03 eV per atom)

### Li6Ni3SbP6O24
Space group P1 (No. 1), 40 atoms in the conventional cell
Cell: a = 8.223 Å, b = 8.255 Å, c = 8.779 Å, α = 90.40 °, β = 116.71 °, γ = 119.48 °
Li ×1 at 0.0787 0.0633 0.1079
Li ×1 at 0.0577 0.7111 0.1494
Li ×1 at 0.9010 0.4422 0.3750
Li ×1 at 0.9343 0.2881 0.8455
Li ×1 at 0.5678 0.6562 0.8568
Li ×1 at 0.2013 0.9147 0.8591
Ni ×1 at 0.2908 0.1473 0.4413
Ni ×1 at 0.6818 0.3389 0.0355
Ni ×1 at 0.2951 0.6447 0.9501
Sb ×1 at 0.7077 0.8540 0.5534
P ×1 at 0.4882 0.0418 0.2474
P ×1 at 0.2052 0.4498 0.2458
P ×1 at 0.7867 0.7447 0.2359
P ×1 at 0.2073 0.2402 0.7414
P ×1 at 0.7840 0.5416 0.7486
P ×1 at 0.4932 0.9672 0.7375
O ×1 at 0.6869 0.1643 0.8734
O ×1 at 0.3493 0.1912 0.8886
O ×1 at 0.3797 0.1352 0.2793
O ×1 at 0.7674 0.5593 0.9155
O ×1 at 0.6600 0.1794 0.2086
O ×1 at 0.6074 0.0034 0.4234
O ×1 at 0.1480 0.2542 0.2824
O ×1 at 0.0372 0.4911 0.2308
O ×1 at 0.7376 0.5405 0.2234
O ×1 at 0.1656 0.1687 0.5610
O ×1 at 0.9715 0.1138 0.7215
O ×1 at 0.5701 0.3995 0.5864
O ×1 at 0.4306 0.6128 0.4046
O ×1 at 0.0025 0.8792 0.2412
O ×1 at 0.8219 0.8202 0.4182
O ×1 at 0.2782 0.4500 0.7828
O ×1 at 0.9654 0.5154 0.7812
O ×1 at 0.8658 0.7564 0.7253
O ×1 at 0.3612 0.9808 0.5559
O ×1 at 0.3453 0.8344 0.7997
O ×1 at 0.2061 0.4395 0.0733
O ×1 at 0.6004 0.8576 0.7136
O ×1 at 0.6130 0.7577 0.0827
O ×1 at 0.2989 0.8498 0.0966
Volume 443.0 Å³ per formula unit, formation energy -90.07 eV per formula unit